Relaxed crystal structures (calculated, ±0.03 eV per atom)

Li2CoNi3O8
Space group P-1 (No. 2), 14 atoms in the conventional cell
Cell: a = 5.530 Å, b = 5.612 Å, c = 5.743 Å, α = 60.80 °, β = 89.68 °, γ = 60.82 °
Li ×1; neighbours 6 O at 2.03–2.15 Å
Li ×1; neighbours 6 O at 2.10–2.20 Å
Co ×1; neighbours 6 O at 1.88 Å
Ni ×1; neighbours 6 O at 1.88 Å
Ni ×1; neighbours 6 O at 1.86 Å
Ni ×1; neighbours 6 O at 1.87–2.07 Å
O ×2; neighbours 2 Ni at 1.87–1.88 Å, 1 Co at 1.89 Å, 1 Li at 2.13 Å
O ×2; neighbours 1 Co at 1.88 Å, 2 Ni at 1.89 Å, 2 Li at 2.10–2.20 Å
O ×2; neighbours 2 Ni at 1.87 Å, 1 Co at 1.89 Å, 1 Li at 2.15 Å
O ×2; neighbours 3 Ni at 1.86–2.07 Å, 2 Li at 2.03–2.10 Å
Volume 129.4 Å³ per formula unit, formation energy -18.26 eV per formula unit

---

Na5Gd4Si4O16F
Space group I-4 (No. 82), 60 atoms in the conventional cell
Cell: a = 11.651 Å, c = 5.413 Å
Na ×8; neighbours 7 O at 2.36–2.91 Å
Na ×2; neighbours 8 O at 2.54–2.85 Å, 2 F at 2.71 Å
Gd ×8; neighbours 7 O at 2.28–2.52 Å, 1 F at 2.53 Å
Si ×8; neighbours 4 O at 1.62–1.64 Å
O ×8; neighbours 1 Si at 1.63 Å, 4 Na at 2.36–2.91 Å, 1 Gd at 2.43 Å
O ×8; neighbours 1 Si at 1.62 Å, 2 Gd at 2.34–2.38 Å, 2 Na at 2.54–2.86 Å
O ×8; neighbours 1 Si at 1.62 Å, 2 Gd at 2.28–2.36 Å, 2 Na at 2.63–2.85 Å
O ×8; neighbours 1 Si at 1.64 Å, 2 Gd at 2.37–2.52 Å, 1 Na at 2.37 Å
F ×2; neighbours 4 Gd at 2.53 Å, 2 Na at 2.71 Å
Volume 367.4 Å³ per formula unit, formation energy -98.00 eV per formula unit